Crystal structures (calculated, from a machine-learned potential, ±5 kJ/mol per atom)

### Na3YSi2GeSO12
Space group Cc (No. 9), 80 atoms in the conventional cell
Cell: a = 14.793 Å, b = 9.121 Å, c = 9.365 Å, β = 126.86 °
Na ×4 at 0.6818 0.4172 0.5915; neighbours 8 O at 2.22–2.93 Å
Na ×4 at 0.3210 0.4623 0.8971; neighbours 7 O at 2.30–2.97 Å
Na ×4 at 0.2572 0.2499 0.5129; neighbours 6 O at 2.24–2.95 Å
Y ×4 at 0.9216 0.7180 0.3749; neighbours 7 O at 2.13–2.45 Å
Si ×4 at 0.3374 0.1379 0.9427; neighbours 4 O at 1.57–1.73 Å
Si ×4 at 0.5019 0.5592 0.2584; neighbours 4 O at 1.59–1.67 Å
Ge ×4 at 0.0851 0.1898 0.6202; neighbours 4 O at 1.74–1.78 Å
S ×4 at 0.1533 0.5982 0.5476; neighbours 4 O at 1.44–1.49 Å
O ×4 at 0.8314 0.6477 0.1044; neighbours 1 Si at 1.57 Å, 1 Y at 2.13 Å, 1 Na at 2.22 Å
O ×4 at 0.9418 0.9471 0.3062; neighbours 1 Si at 1.59 Å, 1 Y at 2.26 Å, 2 Na at 2.53–2.91 Å
O ×4 at 0.0651 0.5300 0.5520; neighbours 1 S at 1.47 Å, 1 Y at 2.44 Å
O ×4 at 0.0945 0.2850 0.9087; neighbours 1 S at 1.49 Å, 1 Na at 2.31 Å, 1 Y at 2.38 Å
O ×4 at 0.0831 0.0268 0.7159; neighbours 1 Si at 1.67 Å, 1 Ge at 1.75 Å, 2 Na at 2.56–2.93 Å
O ×4 at 0.9487 0.2624 0.4941; neighbours 1 Si at 1.68 Å, 1 Ge at 1.74 Å, 1 Na at 2.56 Å
O ×4 at 0.7339 0.8277 0.2233; neighbours 1 S at 1.49 Å, 3 Na at 2.34–2.62 Å, 1 Y at 2.45 Å
O ×4 at 0.4255 0.3307 0.5954; neighbours 1 Si at 1.60 Å, 2 Na at 2.24–2.44 Å, 1 Y at 2.28 Å
O ×4 at 0.8288 0.5237 0.3739; neighbours 1 Si at 1.58 Å, 1 Y at 2.24 Å, 2 Na at 2.26–2.95 Å
O ×4 at 0.2290 0.2441 0.7723; neighbours 1 Si at 1.73 Å, 1 Ge at 1.78 Å, 2 Na at 2.30–2.70 Å
O ×4 at 0.5988 0.6445 0.4492; neighbours 1 Si at 1.67 Å, 1 Ge at 1.78 Å, 2 Na at 2.26–2.37 Å
O ×4 at 0.2102 0.4949 0.5094; neighbours 1 S at 1.44 Å, 3 Na at 2.33–2.97 Å
Volume 252.8 Å³ per formula unit, formation energy -4959 kJ/mol

### CeSe2
Space group P-1 (No. 2), 24 atoms in the conventional cell
Cell: a = 5.734 Å, b = 10.547 Å, c = 10.738 Å, α = 101.91 °, β = 93.27 °, γ = 92.18 °
Ce ×2 at 0.4399 0.2770 0.0454; neighbours 9 Se at 2.96–3.79 Å
Ce ×2 at 0.0391 0.4877 0.7191; neighbours 8 Se at 2.94–3.50 Å
Ce ×2 at 0.9387 0.0292 0.2658; neighbours 9 Se at 2.95–3.71 Å
Ce ×2 at 0.5277 0.7390 0.4869; neighbours 8 Se at 2.99–3.22 Å
Se ×2 at 0.7494 0.0680 0.9401; neighbours 2 Se at 2.58–2.62 Å, 4 Ce at 2.96–3.79 Å
Se ×2 at 0.2687 0.2460 0.7712; neighbours 4 Ce at 3.00–3.10 Å
Se ×2 at 0.9515 0.2407 0.1241; neighbours 1 Se at 2.58 Å, 4 Ce at 2.95–3.07 Å
Se ×2 at 0.5326 0.5397 0.6772; neighbours 5 Ce at 2.94–3.22 Å
Se ×2 at 0.9727 0.3154 0.4608; neighbours 5 Ce at 2.98–3.29 Å
Se ×2 at 0.5480 0.8846 0.7599; neighbours 1 Se at 2.62 Å, 4 Ce at 2.96–3.09 Å
Se ×2 at 0.8044 0.4706 0.9549; neighbours 1 Se at 2.40 Å, 4 Ce at 2.97–3.50 Å
Se ×2 at 0.7462 0.0125 0.5135; neighbours 1 Se at 2.82 Å, 4 Ce at 2.97–3.11 Å
Volume 79.2 Å³ per formula unit, formation energy -532 kJ/mol

### H5IO6
Space group P2_1 (No. 4), 48 atoms in the conventional cell
Cell: a = 4.807 Å, b = 17.964 Å, c = 5.536 Å, β = 101.18 °
H ×2 at 0.9069 0.4625 0.6109; neighbours 1 O at 1.00 Å
H ×2 at 0.6720 0.9425 0.0142; neighbours 1 O at 1.01 Å
H ×2 at 0.5616 0.5395 0.8728; neighbours 1 O at 1.00 Å
H ×2 at 0.2650 0.5570 0.4396; neighbours 1 O at 1.00 Å
H ×2 at 0.4477 0.7326 0.4455; neighbours 1 O at 0.98 Å
H ×2 at 0.9593 0.7648 0.9658; neighbours 1 O at 0.98 Å
H ×2 at 0.7265 0.6335 0.1355; neighbours 1 O at 0.99 Å
H ×2 at 0.2675 0.8649 0.6575; neighbours 1 O at 0.99 Å
H ×2 at 0.1437 0.6892 0.6947; neighbours 1 O at 0.99 Å
H ×2 at 0.6638 0.8109 0.2038; neighbours 1 O at 0.99 Å
I ×2 at 0.7161 0.6192 0.5669; neighbours 6 O at 1.79–1.90 Å
I ×2 at 0.2251 0.8796 0.0796; neighbours 6 O at 1.78–1.90 Å
O ×2 at 0.9891 0.5502 0.5899; neighbours 1 I at 1.79 Å
O ×2 at 0.5192 0.9518 0.1121; neighbours 1 H at 1.01 Å, 1 I at 1.90 Å
O ×2 at 0.6037 0.5936 0.8651; neighbours 1 H at 1.00 Å, 1 I at 1.89 Å
O ×2 at 0.1519 0.9089 0.3884; neighbours 1 H at 1.00 Å, 1 I at 1.89 Å
O ×2 at 0.4487 0.5549 0.3823; neighbours 1 H at 1.00 Å, 1 I at 1.88 Å
O ×2 at 0.9672 0.9403 0.9092; neighbours 1 I at 1.78 Å
O ×2 at 0.4279 0.6922 0.5611; neighbours 1 H at 0.98 Å, 1 I at 1.90 Å
O ×2 at 0.9594 0.8021 0.0956; neighbours 1 H at 0.98 Å, 1 I at 1.90 Å
O ×2 at 0.7981 0.6640 0.2833; neighbours 1 H at 0.99 Å, 1 I at 1.87 Å
O ×2 at 0.3382 0.8349 0.8073; neighbours 1 H at 0.99 Å, 1 I at 1.88 Å
O ×2 at 0.9605 0.6904 0.7511; neighbours 1 H at 0.99 Å, 1 I at 1.90 Å
O ×2 at 0.4876 0.8135 0.2712; neighbours 1 H at 0.99 Å, 1 I at 1.90 Å
Volume 117.2 Å³ per formula unit, formation energy -826 kJ/mol

### Bi5NO10
Space group P2_1/c (No. 14), 64 atoms in the conventional cell
Cell: a = 8.500 Å, b = 23.192 Å, c = 5.490 Å, β = 107.74 °
Bi ×4 at 0.0076 0.7990 0.2039; neighbours 5 O at 2.08–2.59 Å
Bi ×4 at 0.6579 0.6872 0.0985; neighbours 5 O at 2.17–2.38 Å
Bi ×4 at 0.3511 0.6881 0.3857; neighbours 6 O at 2.11–2.91 Å
Bi ×4 at 0.6998 0.9399 0.0879; neighbours 4 O at 2.05–2.87 Å
Bi ×4 at 0.3600 0.9384 0.4054; neighbours 4 O at 2.09–2.45 Å
N ×4 at 0.0064 0.5731 0.1901; neighbours 3 O at 1.24–1.26 Å
O ×4 at 0.4742 0.2586 0.7063; neighbours 4 Bi at 2.11–2.80 Å
O ×4 at 0.8456 0.0810 0.1785; neighbours 1 N at 1.26 Å
O ×4 at 0.9350 0.6105 0.0269; neighbours 1 N at 1.26 Å, 1 Bi at 2.87 Å
O ×4 at 0.9315 0.5290 0.2180; neighbours 1 N at 1.24 Å
O ×4 at 0.1639 0.7335 0.1072; neighbours 4 Bi at 2.12–2.91 Å
O ×4 at 0.5131 0.5967 0.7096; neighbours 3 Bi at 2.08–2.84 Å
O ×4 at 0.8607 0.7555 0.8429; neighbours 3 Bi at 2.08–2.26 Å
O ×4 at 0.5408 0.9713 0.7288; neighbours 3 Bi at 2.11–2.45 Å
O ×4 at 0.6012 0.3541 0.9284; neighbours 3 Bi at 2.13–2.37 Å
O ×4 at 0.7501 0.6402 0.4736; neighbours 3 Bi at 2.05–2.59 Å
Volume 257.7 Å³ per formula unit, formation energy -1583 kJ/mol

### TmCu4Cd
Space group F-43m (No. 216), 24 atoms in the conventional cell
Cell: a = 7.124 Å
Tm ×4 at 0.2500 0.2500 0.2500; neighbours 12 Cu at 2.95 Å, 4 Cd at 3.08 Å
Cd ×4 at 0.5000 0.5000 0.5000; neighbours 12 Cu at 2.95 Å, 4 Tm at 3.08 Å
Cu ×16 at 0.3743 0.3743 0.8743; neighbours 6 Cu at 2.50–2.53 Å, 3 Cd at 2.95 Å, 3 Tm at 2.95 Å
Volume 90.4 Å³ per formula unit, formation energy -155 kJ/mol
Same arrangement of atoms: LaPt4In, SmErFe4, ZrTiMo4, TmNi4Au

### Mn6O5F7
Space group P1 (No. 1), 36 atoms in the conventional cell
Cell: a = 4.584 Å, b = 5.604 Å, c = 15.354 Å, α = 88.34 °, β = 89.07 °, γ = 86.48 °
Mn ×1 at 0.9643 0.8431 0.4181; neighbours 3 O at 1.87–1.97 Å, 3 F at 1.96–2.23 Å
Mn ×1 at 0.9419 0.1573 0.2428; neighbours 2 O at 2.00–2.08 Å, 4 F at 2.07–2.21 Å
Mn ×1 at 0.9832 0.8421 0.0753; neighbours 3 O at 1.89–1.97 Å, 3 F at 2.03–2.20 Å
Mn ×1 at 0.0080 0.8433 0.7508; neighbours 3 O at 1.90–2.16 Å, 3 F at 1.93–2.29 Å
Mn ×1 at 0.9877 0.1850 0.5710; neighbours 5 F at 2.01–2.38 Å, 1 O at 2.04 Å
Mn ×1 at 0.9853 0.1371 0.9098; neighbours 2 O at 1.87 Å, 4 F at 1.95–2.10 Å
Mn ×1 at 0.5211 0.6737 0.5863; neighbours 2 O at 1.85–1.98 Å, 4 F at 1.88–2.13 Å
Mn ×1 at 0.5248 0.6601 0.9209; neighbours 3 O at 1.88–1.99 Å, 3 F at 1.95–2.25 Å
Mn ×1 at 0.4568 0.6317 0.2610; neighbours 2 O at 1.81–1.90 Å, 4 F at 1.97–2.19 Å, 1 Mn at 2.80 Å
Mn ×1 at 0.4971 0.3428 0.0802; neighbours 2 O at 1.86–1.94 Å, 4 F at 1.93–2.14 Å
Mn ×1 at 0.5103 0.3607 0.4169; neighbours 4 O at 1.83–2.21 Å, 2 F at 1.95–2.42 Å, 1 Mn at 2.80 Å
Mn ×1 at 0.5183 0.3712 0.7571; neighbours 3 O at 1.90–2.00 Å, 3 F at 1.96–2.09 Å
O ×1 at 0.7985 0.8878 0.9664; neighbours 3 Mn at 1.87–1.99 Å
O ×1 at 0.7490 0.0978 0.1240; neighbours 3 Mn at 1.86–2.08 Å
O ×1 at 0.7564 0.1098 0.4641; neighbours 3 Mn at 1.87–2.04 Å
O ×1 at 0.7887 0.1071 0.8047; neighbours 3 Mn at 1.88–2.00 Å
O ×1 at 0.6873 0.3922 0.3097; neighbours 3 Mn at 1.81–2.00 Å
O ×1 at 0.7476 0.6272 0.4865; neighbours 3 Mn at 1.85–2.21 Å
O ×1 at 0.7295 0.5962 0.8166; neighbours 3 Mn at 1.88–2.16 Å
O ×1 at 0.2939 0.6223 0.0273; neighbours 3 Mn at 1.94–1.97 Å
O ×1 at 0.2384 0.6001 0.3661; neighbours 3 Mn at 1.90–1.97 Å
O ×1 at 0.2918 0.6340 0.6959; neighbours 3 Mn at 1.90–1.98 Å
F ×1 at 0.7306 0.8773 0.3015; neighbours 3 Mn at 2.04–2.10 Å
F ×1 at 0.7928 0.9089 0.6448; neighbours 3 Mn at 1.93–2.12 Å
F ×1 at 0.7160 0.5987 0.1522; neighbours 3 Mn at 2.04–2.20 Å
F ×1 at 0.7693 0.4277 0.6452; neighbours 3 Mn at 1.94–2.08 Å
F ×1 at 0.7562 0.3904 0.9807; neighbours 3 Mn at 1.94–2.04 Å
F ×1 at 0.2578 0.3610 0.1848; neighbours 3 Mn at 1.93–2.19 Å
F ×1 at 0.3135 0.3869 0.5300; neighbours 3 Mn at 1.95–2.13 Å
F ×1 at 0.2569 0.3726 0.8701; neighbours 3 Mn at 1.95–2.25 Å
F ×1 at 0.2024 0.8497 0.1887; neighbours 3 Mn at 1.97–2.21 Å
F ×1 at 0.2499 0.8903 0.5314; neighbours 3 Mn at 1.88–2.23 Å
F ×1 at 0.1995 0.0769 0.3560; neighbours 3 Mn at 1.96–2.42 Å
F ×1 at 0.2399 0.1196 0.0124; neighbours 3 Mn at 1.97–2.20 Å
F ×1 at 0.2570 0.8697 0.8520; neighbours 3 Mn at 1.95–2.10 Å
F ×1 at 0.2784 0.1476 0.6986; neighbours 3 Mn at 1.96–2.38 Å
Volume 196.7 Å³ per formula unit, formation energy -4161 kJ/mol

---

Y2JGe6 (Amm2), J = Ni, Pd and Pt (±1.2 kcal/mol per atom)

| compound | a (Å) | b (Å) | c (Å) | volume per formula unit (Å³) | J–Ge distance (Å) | formation energy (kcal/mol) |
| --- | --- | --- | --- | --- | --- | --- |
| Y2NiGe6 | 4.017 | 3.958 | 21.236 | 168.8 | 2.28 | -119 |
| Y2PdGe6 | 4.062 | 3.983 | 21.725 | 175.7 | 2.40 | -117 |
| Y2PtGe6 | 4.072 | 4.005 | 21.680 | 176.8 | 2.40 | -121 |

---

Polymorphs of YNiGe (±7 meV/atom)

A) C2/m, 53.3 Å³ per formula unit, energy above the lowest 98 meV/atom; a = 10.200 Å, b = 4.111 Å, c = 6.846 Å, β = 132.0 °
   Y (0.949, 0.500, 0.190): 6 Ni at 2.94–3.20 Å, 6 Ge at 2.97–3.15 Å, 6 Y at 3.39–4.11 Å
   Ni (0.829, 0.000, 0.772): 3 Ge at 2.38–2.58 Å, 1 Ni at 2.71 Å, 6 Y at 2.94–3.20 Å
   Ge (0.670, 0.500, 0.605): 3 Ni at 2.38–2.58 Å, 1 Ge at 2.73 Å, 6 Y at 2.97–3.15 Å
B) Pnma, 52.6 Å³ per formula unit, energy above the lowest 0 meV/atom; a = 6.886 Å, b = 4.213 Å, c = 7.252 Å
   Y (0.007, 0.250, 0.707): 6 Ni at 2.90–3.16 Å, 6 Ge at 2.94–3.07 Å, 8 Y at 3.50–4.75 Å
   Ni (0.809, 0.250, 0.081): 4 Ge at 2.44–2.68 Å, 6 Y at 2.90–3.16 Å
   Ge (0.199, 0.250, 0.089): 4 Ni at 2.44–2.68 Å, 6 Y at 2.94–3.07 Å

---

Polymorphs of YTiGe (±1.9 kJ/mol)

A) I4/mmm, 62.4 Å³ per formula unit, energy above the lowest 10.2 kJ/mol; a = 4.045 Å, c = 15.262 Å
   Y (0.000, 0.000, 0.674): 5 Ge at 2.96–3.10 Å, 4 Ti at 3.33 Å, 8 Y at 3.69–4.04 Å
   Ti (0.000, 0.500, 0.000): 4 Ge at 2.76 Å, 4 Ti at 2.86 Å, 4 Y at 3.33 Å
   Ge (0.500, 0.500, 0.623): 4 Ti at 2.76 Å, 5 Y at 2.96–3.10 Å
B) P4/nmm, 62.3 Å³ per formula unit, energy above the lowest 0.0 kJ/mol; a = 4.048 Å, c = 7.604 Å; origin choice 2
   Y (0.250, 0.250, 0.344): 5 Ge at 2.96–3.13 Å, 4 Ti at 3.31 Å, 8 Y at 3.72–4.05 Å
   Ti (0.750, 0.250, 0.000): 4 Ge at 2.75 Å, 4 Ti at 2.86 Å, 4 Y at 3.31 Å
   Ge (0.750, 0.750, 0.245): 4 Ti at 2.75 Å, 5 Y at 2.96–3.13 Å